Median bond lengths in relaxed crystals (calculated, from a machine-learned potential)

| bond | neighbours | average length, median (Å) | average length, middle 80% (Å) | crystals | example |
| --- | --- | --- | --- | --- | --- |
| Sc–O | 6 | 2.09 | 2.06–2.13 | 816 | LiSc2Al2C2O2 |
| Y–O | 6 | 2.24 | 2.19–2.29 | 906 | NaY2Ti2P3S3O24 |
| La–O | 6 | 2.38 | 2.33–2.46 | 292 | LiLa2Fe2Te2O12 |

---

Sc–O: neighbours 8; average length, median 2.21 Å; average length, middle 80% 2.19–2.25 Å; crystals 19; example ScAsO4. Y–O: neighbours 8; average length, median 2.38 Å; average length, middle 80% 2.34–2.43 Å; crystals 508; example MgY2Cr2O8. La–O: neighbours 8; average length, median 2.52 Å; average length, middle 80% 2.48–2.58 Å; crystals 382; example Na7La2Si3Ge2P3O24.

---

| bond | neighbours | average length, median (Å) | average length, middle 80% (Å) | crystals | example |
| --- | --- | --- | --- | --- | --- |
| Sc(III)–O | 4 | 1.96 | 1.94–2.00 | 12 | Y3Sc3Ga2O12 |
| Y(III)–O | 4 | 2.15 | 2.14–2.16 | 8 | Rb3YO3 |
| La(III)–O | 4 | 2.29 | 2.23–2.33 | 8 | Na5LaO4 |

---

bond,neighbours,"average length, median (Å)","average length, middle 80% (Å)",crystals,example
Sc–S,6,2.57,2.54–2.59,72,TbScS3
Y–S,6,2.71,2.68–2.75,90,Mg2YMo3S8
La–S,6,2.83,2.79–2.93,35,Mg2La3CrS8